## Crystal structures of Ac3Zr (calculated, from a machine-learned potential, ±7 meV/atom)

a) I4/mmm, 146.8 Å³ per formula unit, relative energy 4 meV/atom; a = 5.284 Å, c = 10.514 Å
   Ac (0.000, 0.500, 0.250): 14 Ac at 3.73–5.28 Å, 4 Zr at 3.73 Å
   Ac (0.500, 0.500, 0.000): 12 Ac at 3.73–5.28 Å, 4 Zr at 3.74 Å
   Zr (0.000, 0.000, 0.000): 12 Ac at 3.73 Å

b) Pm-3m, 147.5 Å³ per formula unit, relative energy 0 meV/atom; a = 5.284 Å
   Ac (0.000, 0.500, 0.000): 4 Zr at 3.74 Å, 14 Ac at 3.74–5.28 Å
   Zr (0.500, 0.500, 0.500): 12 Ac at 3.74 Å

* * *

## Crystal structures of AcDy3

1) I4/mmm, 133.1 Å³ per formula unit, energy above the lowest 0 meV/atom; a = 5.125 Å, c = 10.132 Å
   Ac (0.500, 0.500, 0.500): 14 Dy at 3.60–5.07 Å, 4 Ac at 5.12 Å
   Dy (0.000, 0.500, 0.250): 8 Dy at 3.60–3.62 Å, 4 Ac at 3.60 Å
   Dy (0.500, 0.500, 0.000): 8 Dy at 3.60 Å, 6 Ac at 3.62–5.07 Å
2) Pm-3m, 133.1 Å³ per formula unit, energy above the lowest 1 meV/atom; a = 5.105 Å
   Ac (0.500, 0.500, 0.500): 12 Dy at 3.61 Å, 6 Ac at 5.11 Å
   Dy (0.500, 0.000, 0.000): 4 Ac at 3.61 Å, 8 Dy at 3.61 Å

* * *

## Crystal structures of AcPr3 (±3 kJ/mol)

A) I4/mmm, 143.2 Å³ per formula unit, relative energy 0.0 kJ/mol
   Ac: 14 Pr at 3.70–5.22 Å, 4 Ac at 5.24 Å
   Pr: 4 Ac at 3.70 Å, 8 Pr at 3.70 Å
   Pr: 8 Pr at 3.70 Å, 6 Ac at 3.70–5.22 Å

B) P6_3/mmc, 145.1 Å³ per formula unit, relative energy 1.9 kJ/mol
   Ac: 12 Pr at 3.72–3.74 Å, 6 Ac at 5.25 Å
   Pr: 8 Pr at 3.66–3.82 Å, 4 Ac at 3.72–3.74 Å

* * *

## Crystal structures of AcY3 (±0.6 kcal/mol)

1) I4/mmm, 140.0 Å³ per formula unit, relative energy 0.0 kcal/mol
   Ac: 12 Y at 3.66–3.70 Å, 4 Ac at 5.23 Å
   Y: 4 Ac at 3.66 Å, 8 Y at 3.66–3.70 Å
   Y: 8 Y at 3.66 Å, 4 Ac at 3.70 Å

2) Pm-3m, 140.1 Å³ per formula unit, relative energy 0.2 kcal/mol
   Ac: 12 Y at 3.67 Å, 6 Ac at 5.19 Å
   Y: 8 Y at 3.67 Å, 4 Ac at 3.67 Å